## Relaxed crystal structures (computed, ±5 kJ/mol per atom)

### CsMg6Hf
Space group C2 (No. 5), 16 atoms in the conventional cell
Cell: a = 14.135 Å, b = 3.260 Å, c = 11.921 Å, β = 126.31 °
Cs ×2; neighbours 2 Cs at 3.26 Å, 16 Mg at 3.67–4.58 Å
Hf ×2; neighbours 10 Mg at 3.07–3.28 Å, 2 Hf at 3.26 Å
Mg ×4; neighbours 8 Mg at 3.22–3.46 Å, 1 Hf at 3.28 Å, 4 Cs at 3.93–4.58 Å
Mg ×4; neighbours 7 Mg at 3.00–3.26 Å, 2 Hf at 3.07–3.11 Å, 2 Cs at 3.67–4.34 Å
Mg ×4; neighbours 7 Mg at 3.00–3.26 Å, 2 Hf at 3.07–3.11 Å, 2 Cs at 3.69–4.30 Å
Volume 221.4 Å³ per formula unit, formation energy 160 kJ/mol

### AlF3
Space group R-3c (No. 167), 24 atoms in the conventional cell
Cell: a = 4.865 Å, c = 12.418 Å
Al ×6; neighbours 6 F at 1.79 Å
F ×18; neighbours 2 Al at 1.79 Å
Volume 42.4 Å³ per formula unit, formation energy -1515 kJ/mol
Same arrangement of atoms: FeF3, TeO3, InF3, PtO3

### MgAlTiS4
Space group Imma (No. 74), 28 atoms in the conventional cell
Cell: a = 7.184 Å, b = 7.193 Å, c = 10.418 Å
Mg ×4; neighbours 4 S at 2.41 Å
Ti ×4; neighbours 6 S at 2.49–2.51 Å
Al ×4; neighbours 6 S at 2.42 Å
S ×8; neighbours 1 Mg at 2.41 Å, 1 Al at 2.43 Å, 2 Ti at 2.49 Å
S ×8; neighbours 1 Mg at 2.41 Å, 2 Al at 2.42 Å, 1 Ti at 2.51 Å
Volume 134.6 Å³ per formula unit, formation energy -1001 kJ/mol

### LiIrN2
Space group Pna2_1 (No. 33), 16 atoms in the conventional cell
Cell: a = 5.627 Å, b = 6.481 Å, c = 5.246 Å
Li ×4; neighbours 4 N at 2.04–2.10 Å
Ir ×4; neighbours 4 N at 1.88–1.93 Å
N ×4; neighbours 2 Ir at 1.89–1.91 Å, 2 Li at 2.04–2.07 Å
N ×4; neighbours 2 Ir at 1.88–1.93 Å, 2 Li at 2.08–2.10 Å
Volume 47.8 Å³ per formula unit, formation energy 172 kJ/mol

### ErAgSi
Space group P-6m2 (No. 187), 3 atoms in the conventional cell
Cell: a = 4.362 Å, c = 3.524 Å
Er ×1; neighbours 6 Ag at 3.07 Å, 6 Si at 3.07 Å, 8 Er at 3.52–4.36 Å
Si ×1; neighbours 3 Ag at 2.52 Å, 6 Er at 3.07 Å
Ag ×1; neighbours 3 Si at 2.52 Å, 6 Er at 3.07 Å, 2 Ag at 3.52 Å
Volume 58.1 Å³ per formula unit, formation energy -148 kJ/mol
Same arrangement of atoms: DyAgSi

### Na2CuAuF6
Space group P-1 (No. 2), 10 atoms in the conventional cell
Cell: a = 5.518 Å, b = 5.611 Å, c = 5.807 Å, α = 115.05 °, β = 117.74 °, γ = 92.16 °
Na ×2; neighbours 6 F at 2.20–2.54 Å
Cu ×1; neighbours 6 F at 1.86–2.34 Å
Au ×1; neighbours 4 F at 2.05–2.15 Å
F ×2; neighbours 1 Cu at 1.86 Å, 2 Na at 2.20–2.38 Å
F ×2; neighbours 1 Cu at 1.96 Å, 1 Au at 2.15 Å, 2 Na at 2.27–2.54 Å
F ×2; neighbours 1 Au at 2.05 Å, 2 Na at 2.24–2.41 Å, 1 Cu at 2.34 Å
Volume 137.8 Å³ per formula unit, formation energy -1904 kJ/mol